## Relaxed crystal structure (calculated, ±1.2 kcal/mol per atom)

Li2HgSn
Space group Fm-3m (No. 225), 16 atoms in the conventional cell
Cell: a = 6.589 Å
Li ×8 at 0.7500 0.2500 0.2500; neighbours 4 Hg at 2.85 Å, 4 Sn at 2.85 Å
Sn ×4 at 0.0000 0.0000 0.5000; neighbours 8 Li at 2.85 Å, 6 Hg at 3.29 Å
Hg ×4 at 0.0000 0.0000 0.0000; neighbours 8 Li at 2.85 Å, 6 Sn at 3.29 Å
Volume 71.5 Å³ per formula unit, formation energy -34 kcal/mol
Same arrangement of atoms: TmLuCu2, Be2PdAu